Crystal structures (calculated, ±0.05 eV/atom)

### HfRh2In
Space group Fm-3m (No. 225), 16 atoms in the conventional cell
Cell: a = 6.385 Å
Hf ×4 at 0.0000 0.5000 0.0000
In ×4 at 0.0000 0.0000 0.0000
Rh ×8 at 0.7500 0.2500 0.7500
Volume 65.1 Å³ per formula unit, formation energy -0.890 eV/atom
Same arrangement of atoms: YTmAg2, ScTaFe2, Sc2OsCd, LiErTl2

### HfIr
Space group Pm-3m (No. 221), 2 atoms in the conventional cell
Cell: a = 3.252 Å
Hf ×1 at 0.5000 0.5000 0.5000
Ir ×1 at 0.0000 0.0000 0.0000
Volume 34.4 Å³ per formula unit, formation energy -0.884 eV/atom
Same arrangement of atoms: YTi, ScRu, TmAg, TbAg

### HfIr3
Space group Pm-3m (No. 221), 4 atoms in the conventional cell
Cell: a = 3.924 Å
Hf ×1 at 0.0000 0.0000 0.0000
Ir ×3 at 0.0000 0.5000 0.5000
Volume 60.4 Å³ per formula unit, formation energy -0.806 eV/atom
Same arrangement of atoms: HfRh3, Yb3Pa, MnCo3, ErPt3